## Isostructural E3Ga3NbSi2O14, E = Ca, Sr and Ba, P321 (No. 150) (calculated, ±0.03 eV/atom)

compound        a (Å)  c (Å)  volume per formula unit (Å³)  E–O distance (Å)  formation energy (eV/atom)
Ca3Ga3NbSi2O14  8.068  4.964  279.9                         2.34              -2.994
Sr3Ga3NbSi2O14  8.262  5.059  299.1                         2.49              -3.013
Ba3Ga3NbSi2O14  8.489  5.171  322.7                         2.66              -3.001

---

## Mn2NiGa polymorphs (±3 kJ/mol)

1) F-43m, 50.1 Å³ per formula unit, relative energy 0.0 kJ/mol; a = 5.852 Å
   Mn (0.250, 0.250, 0.750): 4 Ni at 2.53 Å, 4 Mn at 2.53 Å, 6 Ga at 2.93 Å
   Mn (0.000, 0.500, 0.500): 4 Mn at 2.53 Å, 4 Ga at 2.53 Å, 6 Ni at 2.93 Å
   Ga (0.750, 0.250, 0.750): 4 Ni at 2.53 Å, 10 Mn at 2.53–2.93 Å
   Ni (0.000, 0.000, 0.500): 4 Ga at 2.53 Å, 10 Mn at 2.53–2.93 Å
2) Fm-3m, 53.7 Å³ per formula unit, relative energy 7.4 kJ/mol; a = 5.989 Å
   Mn (0.750, 0.750, 0.250): 4 Ni at 2.59 Å, 4 Ga at 2.59 Å, 6 Mn at 2.99 Å
   Ga (0.000, 0.000, 0.000): 8 Mn at 2.59 Å, 6 Ni at 2.99 Å
   Ni (0.000, 0.000, 0.500): 8 Mn at 2.59 Å, 6 Ga at 2.99 Å

---

## CoNiGa2 polymorphs (±7 meV/atom)

a) P4/mmm, 47.7 Å³ per formula unit, relative energy 0 meV/atom
   Ga: 4 Co at 2.49 Å, 4 Ni at 2.50 Å, 6 Ga at 2.84–2.99 Å
   Co: 8 Ga at 2.49 Å, 4 Co at 2.84 Å, 2 Ni at 2.96 Å
   Ni: 8 Ga at 2.50 Å, 4 Ni at 2.84 Å, 2 Co at 2.96 Å
b) Cm, 48.9 Å³ per formula unit, relative energy 63 meV/atom
   Ga: 4 Ni at 2.47–2.49 Å, 3 Co at 2.48–2.50 Å, 6 Ga at 2.79–2.97 Å
   Ga: 4 Co at 2.48 Å, 3 Ni at 2.49 Å, 6 Ga at 2.79–2.97 Å
   Co: 7 Ga at 2.48–2.50 Å, 4 Ni at 2.74–3.00 Å, 2 Co at 2.80 Å
   Ni: 7 Ga at 2.47–2.50 Å, 4 Co at 2.74–3.00 Å, 2 Ni at 2.80 Å